## Relaxed crystal structures (calculated, from a machine-learned potential, ±0.07 eV per atom)

Bi3Te2Cl10
Space group P-1 (No. 2), 30 atoms in the conventional cell
Cell: a = 7.290 Å, b = 8.702 Å, c = 13.766 Å, α = 87.88 °, β = 82.95 °, γ = 88.24 °
Bi ×2 at 0.9303 0.9754 0.8335; neighbours 7 Cl at 2.50–3.36 Å
Bi ×2 at 0.8970 0.5173 0.2579; neighbours 7 Cl at 2.46–3.29 Å
Bi ×2 at 0.4082 0.7375 0.9693; neighbours 7 Cl at 2.53–3.31 Å
Te ×2 at 0.6014 0.8346 0.5723; neighbours 2 Te at 2.67–2.69 Å
Te ×2 at 0.3244 0.8676 0.4600; neighbours 2 Te at 2.67–2.69 Å
Cl ×2 at 0.7391 0.9595 0.0247; neighbours 4 Bi at 2.82–3.36 Å
Cl ×2 at 0.4126 0.4573 0.8954; neighbours 3 Bi at 2.67–3.27 Å
Cl ×2 at 0.7791 0.7095 0.8445; neighbours 3 Bi at 2.58–3.25 Å
Cl ×2 at 0.8020 0.7961 0.2714; neighbours 2 Bi at 2.51–3.03 Å
Cl ×2 at 0.2896 0.7888 0.7987; neighbours 3 Bi at 2.62–3.19 Å
Cl ×2 at 0.6410 0.1202 0.8025; neighbours 1 Bi at 2.50 Å
Cl ×2 at 0.9132 0.3224 0.9491; neighbours 2 Bi at 2.53–3.29 Å
Cl ×2 at 0.6617 0.4691 0.4039; neighbours 1 Bi at 2.51 Å
Cl ×2 at 0.8539 0.4619 0.6379; neighbours 1 Bi at 2.46 Å
Cl ×2 at 0.9719 0.9085 0.6487; neighbours 1 Bi at 2.61 Å
Volume 432.9 Å³ per formula unit, formation energy −12.84 eV per formula unit

---

Na2CuSbS3
Space group P2_1/c (No. 14), 28 atoms in the conventional cell
Cell: a = 5.779 Å, b = 17.015 Å, c = 6.956 Å, β = 117.11 °
Na ×4 at 0.1563 0.0383 0.3116; neighbours 6 S at 2.78–2.99 Å
Na ×4 at 0.4340 0.1124 0.8826; neighbours 6 S at 2.78–3.51 Å
Cu ×4 at 0.1100 0.2134 0.1007; neighbours 3 S at 2.28–2.33 Å, 1 Sb at 2.73 Å
Sb ×4 at 0.7427 0.1737 0.5219; neighbours 3 S at 2.39–2.46 Å, 1 Cu at 2.73 Å
S ×4 at 0.2939 0.1933 0.4658; neighbours 2 Cu at 2.29–2.33 Å, 1 Sb at 2.46 Å, 3 Na at 2.82–3.51 Å
S ×4 at 0.3412 0.9420 0.6946; neighbours 1 Sb at 2.39 Å, 5 Na at 2.78–3.12 Å
S ×4 at 0.0759 0.6106 0.6287; neighbours 1 Cu at 2.28 Å, 1 Sb at 2.42 Å, 4 Na at 2.78–2.99 Å
Volume 152.2 Å³ per formula unit, formation energy −5.86 eV per formula unit

---

RbInHPO5
Space group P4_32_12 (No. 96), 72 atoms in the conventional cell
Cell: a = 9.350 Å, c = 11.175 Å
Rb ×8 at 0.4830 0.8156 0.2938; neighbours 9 O at 2.75–3.39 Å
In ×4 at 0.0979 0.9021 0.2500; neighbours 6 O at 2.11–2.15 Å
In ×4 at 0.6531 0.3469 0.2500; neighbours 6 O at 2.13–2.16 Å
P ×8 at 0.3405 0.1847 0.2538; neighbours 4 O at 1.53–1.54 Å
H ×8 at 0.6188 0.5530 0.4034; neighbours 1 O at 0.97 Å
O ×8 at 0.3282 0.0031 0.9907; neighbours 1 P at 1.53 Å, 1 In at 2.16 Å, 2 Rb at 3.29–3.39 Å
O ×8 at 0.2144 0.8005 0.1081; neighbours 1 P at 1.54 Å, 1 In at 2.15 Å, 3 Rb at 2.88–3.26 Å
O ×8 at 0.2791 0.0368 0.2817; neighbours 1 P at 1.53 Å, 1 In at 2.14 Å, 2 Rb at 2.82–2.95 Å
O ×8 at 0.2755 0.2495 0.1389; neighbours 1 P at 1.54 Å, 1 In at 2.13 Å, 1 Rb at 2.75 Å
O ×8 at 0.9532 0.9876 0.3761; neighbours 1 H at 0.97 Å, 2 In at 2.11–2.15 Å, 1 Rb at 3.25 Å
Volume 122.1 Å³ per formula unit, formation energy −19.97 eV per formula unit

---

YFe10V2N
Space group Immm (No. 71), 28 atoms in the conventional cell
Cell: a = 4.755 Å, b = 8.569 Å, c = 8.571 Å
Y ×2 at 0.0000 0.0000 0.5000; neighbours 2 N at 2.38 Å, 18 Fe at 3.05–3.25 Å, 2 V at 3.09 Å
V ×4 at 0.0000 0.6397 0.5000; neighbours 1 V at 2.39 Å, 12 Fe at 2.63–2.92 Å, 1 Y at 3.09 Å
Fe ×4 at 0.0000 0.5000 0.7756; neighbours 1 N at 1.92 Å, 8 Fe at 2.46–2.71 Å, 2 V at 2.65 Å, 2 Y at 3.06 Å
Fe ×4 at 0.5000 0.2233 0.5000; neighbours 1 N at 1.91 Å, 8 Fe at 2.46–2.71 Å, 2 V at 2.65 Å, 2 Y at 3.05 Å
Fe ×8 at 0.2500 0.7500 0.2500; neighbours 8 Fe at 2.38–2.63 Å, 2 V at 2.63 Å, 2 Y at 3.25 Å
Fe ×4 at 0.5000 0.5000 0.3603; neighbours 9 Fe at 2.39–2.66 Å, 4 V at 2.92 Å, 1 Y at 3.09 Å
N ×2 at 0.0000 0.5000 0.0000; neighbours 4 Fe at 1.91 Å, 2 Y at 2.38 Å
Volume 174.6 Å³ per formula unit, formation energy −1.70 eV per formula unit

---

La3IrI3
Space group I4_132 (No. 214), 56 atoms in the conventional cell
Cell: a = 12.487 Å
La ×24 at 0.1250 0.1059 0.3559; neighbours 4 I at 3.31–3.39 Å
Ir ×8 at 0.6250 0.6250 0.6250
I ×24 at 0.1250 0.6126 0.6374; neighbours 4 La at 3.31–3.39 Å
Volume 243.4 Å³ per formula unit, formation energy −9.24 eV per formula unit

---

Ba4PtN4
Space group P-1 (No. 2), 18 atoms in the conventional cell
Cell: a = 6.363 Å, b = 6.487 Å, c = 9.505 Å, α = 91.63 °, β = 107.82 °, γ = 101.81 °
Ba ×2 at 0.7509 0.2060 0.1422; neighbours 6 N at 2.56–3.68 Å
Ba ×2 at 0.1907 0.3030 0.9894; neighbours 6 N at 2.59–2.95 Å
Ba ×2 at 0.9956 0.2497 0.6125; neighbours 5 N at 2.61–3.00 Å
Ba ×2 at 0.6049 0.7585 0.6209; neighbours 5 N at 2.56–3.03 Å
Pt ×2 at 0.5691 0.2533 0.7548; neighbours 4 N at 2.01–2.24 Å
N ×2 at 0.3003 0.0253 0.6390; neighbours 1 Pt at 2.01 Å, 5 Ba at 2.61–3.03 Å
N ×2 at 0.7801 0.0564 0.8321; neighbours 1 Pt at 2.03 Å, 7 Ba at 2.56–3.68 Å
N ×2 at 0.4028 0.4821 0.7702; neighbours 1 Pt at 2.02 Å, 5 Ba at 2.64–2.95 Å
N ×2 at 0.1209 0.4892 0.2107; neighbours 1 Pt at 2.24 Å, 5 Ba at 2.56–2.88 Å
Volume 181.9 Å³ per formula unit, formation energy −2.18 eV per formula unit

---

PuRh3
Space group Pm-3m (No. 221), 4 atoms in the conventional cell
Cell: a = 3.989 Å
Pu ×1 at 0.0000 0.0000 0.0000; neighbours 12 Rh at 2.82 Å, 6 Pu at 3.99 Å
Rh ×3 at 0.5000 0.0000 0.5000; neighbours 8 Rh at 2.82 Å, 4 Pu at 2.82 Å
Volume 63.5 Å³ per formula unit, formation energy −1.95 eV per formula unit

---

BaMg6Mn
Space group Pm (No. 6), 8 atoms in the conventional cell
Cell: a = 5.634 Å, b = 5.036 Å, c = 7.568 Å, β = 91.56 °
Ba ×1 at 0.6803 0.0000 0.4828; neighbours 12 Mg at 3.55–3.92 Å, 2 Mn at 3.55 Å, 2 Ba at 5.04 Å
Mg ×1 at 0.6805 0.0000 0.0014; neighbours 8 Mg at 3.09–3.25 Å, 2 Mn at 3.09–3.27 Å, 2 Ba at 3.64–3.92 Å
Mg ×1 at 0.1809 0.0000 0.7985; neighbours 1 Mn at 3.02 Å, 8 Mg at 3.17–3.37 Å, 2 Ba at 3.65–3.74 Å
Mg ×1 at 0.8793 0.5000 0.1889; neighbours 6 Mg at 2.97–3.09 Å, 2 Mn at 3.00 Å, 2 Ba at 3.56 Å
Mg ×1 at 0.3679 0.5000 0.0327; neighbours 8 Mg at 3.03–3.45 Å, 2 Mn at 3.04 Å
Mg ×1 at 0.2055 0.5000 0.5031; neighbours 4 Mg at 2.97–3.37 Å, 2 Mn at 3.42 Å, 4 Ba at 3.68–3.89 Å
Mg ×1 at 0.8359 0.5000 0.7950; neighbours 8 Mg at 2.99–3.45 Å, 2 Ba at 3.55 Å
Mn ×1 at 0.1697 0.0000 0.1974; neighbours 9 Mg at 3.00–3.42 Å, 2 Ba at 3.55 Å
Volume 214.7 Å³ per formula unit, formation energy 0.78 eV per formula unit